## T2TcIr in Fm-3m (No. 225): T = Ti, Zr and Hf (calculated, machine-learned potential, ±5 kJ/mol per atom)

compound: Ti2TcIr, Zr2TcIr, Hf2TcIr
a (Å): 6.162, 6.525, 6.475
volume per formula unit (Å³): 58.5, 69.4, 67.9
formation energy (kJ/mol): -320, -289, -341


## Relaxed crystal structures (±0.05 eV/atom)

### TcIr
Space group P-6m2 (No. 187), 2 atoms in the conventional cell
Cell: a = 2.726 Å, c = 4.345 Å
Tc ×1 at 0.0000 0.0000 0.5000
Ir ×1 at 0.3333 0.6667 0.0000
Volume 28.0 Å³ per formula unit, formation energy -0.228 eV/atom
Same arrangement of atoms: TbHf, CoZn, CeEr, NdZr

---

### Sr8MgP4I4O16
Space group P1 (No. 1), 33 atoms in the conventional cell
Cell: a = 8.623 Å, b = 8.881 Å, c = 9.556 Å, α = 88.12 °, β = 63.32 °, γ = 89.44 °
Sr ×1 at 0.9020 0.8152 0.1552
Sr ×1 at 0.5722 0.3358 0.8792
Sr ×1 at 0.1090 0.2167 0.8656
Sr ×1 at 0.4008 0.7018 0.1604
Sr ×1 at 0.7582 0.8217 0.7675
Sr ×1 at 0.7315 0.3190 0.2566
Sr ×1 at 0.2403 0.1714 0.2511
Sr ×1 at 0.2753 0.6879 0.7625
Mg ×1 at 0.9071 0.1821 0.6042
P ×1 at 0.8006 0.5602 0.9784
P ×1 at 0.7063 0.0632 0.0326
P ×1 at 0.1900 0.4583 0.0685
P ×1 at 0.2967 0.9554 0.9655
I ×1 at 0.3140 0.3994 0.5030
I ×1 at 0.1767 0.8631 0.5045
I ×1 at 0.7186 0.5646 0.5397
I ×1 at 0.6321 0.0000 0.4987
O ×1 at 0.7222 0.5844 0.1562
O ×1 at 0.7800 0.0940 0.8514
O ×1 at 0.2796 0.4392 0.8883
O ×1 at 0.2053 0.9277 0.1451
O ×1 at 0.1285 0.6200 0.1021
O ×1 at 0.3594 0.1197 0.9329
O ×1 at 0.8565 0.3960 0.9459
O ×1 at 0.6485 0.8983 0.0672
O ×1 at 0.5607 0.1761 0.1184
O ×1 at 0.9463 0.6756 0.8897
O ×1 at 0.4387 0.8354 0.8943
O ×1 at 0.0515 0.3341 0.1428
O ×1 at 0.1649 0.9317 0.9004
O ×1 at 0.3295 0.4290 0.1257
O ×1 at 0.8498 0.0897 0.0826
O ×1 at 0.6549 0.5905 0.9284
Volume 653.6 Å³ per formula unit, formation energy -2.890 eV/atom

---

### NaMg14Nb
Space group P4/mmm (No. 123), 16 atoms in the conventional cell
Cell: a = 6.327 Å, c = 8.941 Å
Na ×1 at 0.0000 0.0000 0.5000
Mg ×1 at 0.0000 0.0000 0.0000
Mg ×1 at 0.5000 0.5000 0.0000
Mg ×2 at 0.5000 0.0000 0.5000
Mg ×2 at 0.5000 0.0000 0.0000
Mg ×8 at 0.2619 0.7381 0.7457
Nb ×1 at 0.5000 0.5000 0.5000
Volume 358.0 Å³ per formula unit, formation energy 0.092 eV/atom
Same arrangement of atoms: CaMg14Zr, CaMg14Nb, NaMg14W, LiMg14Mo

---

### AlP3O10
Space group P2_1/c (No. 14), 56 atoms in the conventional cell
Cell: a = 7.168 Å, b = 8.609 Å, c = 12.763 Å, β = 112.59 °
Al ×4 at 0.2377 0.9181 0.7041
P ×4 at 0.6450 0.0865 0.8518
P ×4 at 0.8666 0.1107 0.7050
P ×4 at 0.7824 0.9012 0.5160
O ×4 at 0.7737 0.0650 0.9821
O ×4 at 0.4664 0.9845 0.8212
O ×4 at 0.6236 0.2582 0.8374
O ×4 at 0.7796 0.0232 0.7854
O ×4 at 0.0811 0.0675 0.7357
O ×4 at 0.8206 0.2785 0.7024
O ×4 at 0.7356 0.0428 0.5826
O ×4 at 0.9978 0.8528 0.5749
O ×4 at 0.7026 0.9443 0.3944
O ×4 at 0.6657 0.7540 0.5319
Volume 181.8 Å³ per formula unit, formation energy -2.266 eV/atom


## Relaxed crystal structure (±1.2 kcal/mol per atom)

MgLu2Tc
Space group Fm-3m (No. 225), 16 atoms in the conventional cell
Cell: a = 6.954 Å
Lu ×8 at 0.2500 0.7500 0.7500
Mg ×4 at 0.0000 0.0000 0.5000
Tc ×4 at 0.5000 0.5000 0.0000
Volume 84.1 Å³ per formula unit, formation energy -2 kcal/mol


## Crystal structures of Mg3Tc (±7 meV/atom)

a) I4/mmm, 70.4 Å³ per formula unit, relative energy 0 meV/atom; a = 4.057 Å, c = 8.554 Å
   Mg (0.500, 0.500, 0.000): 4 Tc at 2.87 Å, 8 Mg at 2.95 Å
   Mg (0.000, 0.500, 0.250): 8 Mg at 2.87–2.95 Å, 4 Tc at 2.95 Å
   Tc (0.500, 0.500, 0.500): 12 Mg at 2.87–2.95 Å

b) P6_3/mmc, 71.7 Å³ per formula unit, relative energy 3 meV/atom; a = 5.890 Å, c = 4.771 Å
   Mg (0.348, 0.174, 0.750): 8 Mg at 2.82–3.07 Å, 4 Tc at 2.89–2.95 Å
   Tc (0.333, 0.667, 0.750): 12 Mg at 2.89–2.95 Å